## Crystal structures (calculated, ±0.03 eV per atom)

CuBi2VO7
Space group P-1 (No. 2), 22 atoms in the conventional cell
Cell: a = 5.995 Å, b = 7.117 Å, c = 7.560 Å, α = 89.93 °, β = 72.82 °, γ = 72.53 °
V ×2 at 0.8917 0.2686 0.9252; neighbours 4 O at 1.69–1.77 Å
Cu ×1 at 0.0000 0.5000 0.5000; neighbours 4 O at 1.82–1.86 Å
Cu ×1 at 0.0000 0.0000 0.5000; neighbours 4 O at 1.86–1.89 Å
Bi ×2 at 0.4729 0.1305 0.2915; neighbours 6 O at 2.27–2.47 Å
Bi ×2 at 0.5425 0.6169 0.2702; neighbours 7 O at 2.24–2.69 Å
O ×2 at 0.7641 0.4975 0.8703; neighbours 1 V at 1.69 Å, 1 Bi at 2.69 Å
O ×2 at 0.7499 0.1223 0.8556; neighbours 1 V at 1.70 Å, 1 Bi at 2.54 Å
O ×2 at 0.2132 0.1892 0.8164; neighbours 1 V at 1.77 Å, 2 Bi at 2.26–2.43 Å
O ×2 at 0.7955 0.2883 0.1659; neighbours 1 V at 1.73 Å, 2 Bi at 2.36–2.47 Å
O ×2 at 0.3258 0.4307 0.4795; neighbours 1 Cu at 1.82 Å, 3 Bi at 2.24–2.40 Å
O ×2 at 0.0596 0.2349 0.4300; neighbours 2 Cu at 1.86 Å, 1 Bi at 2.27 Å
O ×2 at 0.3373 0.9041 0.4818; neighbours 1 Cu at 1.89 Å, 3 Bi at 2.30–2.36 Å
Volume 146.3 Å³ per formula unit, formation energy -15.70 eV per formula unit

CuBiW2O8
Space group P-1 (No. 2), 12 atoms in the conventional cell
Cell: a = 4.993 Å, b = 6.077 Å, c = 6.080 Å, α = 109.70 °, β = 112.70 °, γ = 91.53 °
Cu ×1 at 0.0000 0.0000 0.0000; neighbours 2 O at 1.86 Å
Bi ×1 at 0.5000 0.5000 0.0000; neighbours 6 O at 2.33–2.37 Å
W ×2 at 0.7464 0.1690 0.4805; neighbours 6 O at 1.77–2.21 Å
O ×2 at 0.5315 0.1635 0.6899; neighbours 2 W at 1.96–2.10 Å, 1 Bi at 2.33 Å
O ×2 at 0.0379 0.9784 0.7007; neighbours 1 Cu at 1.86 Å, 2 W at 1.86–2.21 Å
O ×2 at 0.5062 0.2796 0.2574; neighbours 1 W at 1.77 Å, 1 Bi at 2.37 Å
O ×2 at 0.0046 0.5693 0.2717; neighbours 1 W at 1.78 Å, 1 Bi at 2.35 Å
Volume 157.6 Å³ per formula unit, formation energy -21.73 eV per formula unit

Cu3YBi4O12
Space group P1 (No. 1), 20 atoms in the conventional cell
Cell: a = 6.731 Å, b = 6.992 Å, c = 7.000 Å, α = 111.97 °, β = 107.73 °, γ = 107.82 °
Y ×1 at 0.8857 0.9870 0.9874; neighbours 9 O at 2.26–3.16 Å
Cu ×1 at 0.9713 0.4605 0.4835; neighbours 5 O at 1.94–2.33 Å
Cu ×1 at 0.5211 0.0247 0.5439; neighbours 5 O at 1.96–2.30 Å
Cu ×1 at 0.4988 0.5190 0.9771; neighbours 5 O at 1.93–2.41 Å
Bi ×1 at 0.0105 0.0000 0.5068; neighbours 6 O at 2.09–2.61 Å
Bi ×1 at 0.0103 0.5027 0.0126; neighbours 6 O at 2.06–2.20 Å
Bi ×1 at 0.3954 0.9655 0.9853; neighbours 6 O at 2.10–2.75 Å
Bi ×1 at 0.4975 0.4883 0.4908; neighbours 6 O at 2.11–2.40 Å
O ×1 at 0.3642 0.1873 0.7678; neighbours 2 Cu at 1.93–2.30 Å, 2 Bi at 2.09–2.56 Å
O ×1 at 0.6417 0.8683 0.1274; neighbours 1 Cu at 2.01 Å, 2 Bi at 2.10–2.61 Å, 1 Y at 2.26 Å
O ×1 at 0.7412 0.5853 0.8783; neighbours 1 Cu at 1.95 Å, 2 Bi at 2.12–2.40 Å, 1 Y at 2.39 Å
O ×1 at 0.5948 0.2195 0.4084; neighbours 2 Cu at 1.96–2.33 Å, 2 Bi at 2.11–2.43 Å
O ×1 at 0.1281 0.2649 0.3919; neighbours 1 Cu at 2.01 Å, 2 Bi at 2.21–2.30 Å, 1 Y at 2.36 Å
O ×1 at 0.8234 0.3378 0.1459; neighbours 1 Cu at 1.96 Å, 2 Bi at 2.10–2.75 Å, 1 Y at 2.51 Å
O ×1 at 0.8625 0.1513 0.7511; neighbours 1 Cu at 1.98 Å, 2 Bi at 2.10–2.32 Å, 1 Y at 2.34 Å
O ×1 at 0.8839 0.7244 0.6093; neighbours 1 Cu at 2.07 Å, 2 Bi at 2.28–2.31 Å, 1 Y at 2.59 Å
O ×1 at 0.3220 0.4569 0.1498; neighbours 1 Cu at 2.01 Å, 2 Bi at 2.20 Å, 1 Y at 3.16 Å
O ×1 at 0.4941 0.8337 0.6980; neighbours 1 Cu at 2.01 Å, 2 Bi at 2.27–2.32 Å, 1 Y at 2.36 Å
O ×1 at 0.1637 0.5717 0.8109; neighbours 2 Cu at 1.94–2.41 Å, 2 Bi at 2.09–2.28 Å
O ×1 at 0.1898 0.8512 0.2738; neighbours 1 Cu at 2.02 Å, 2 Bi at 2.06–2.43 Å, 1 Y at 3.04 Å
Volume 256.0 Å³ per formula unit, formation energy -24.40 eV per formula unit

ZnCu2Bi2O8
Space group P2_1/c (No. 14), 52 atoms in the conventional cell
Cell: a = 6.274 Å, b = 8.359 Å, c = 13.824 Å, β = 94.82 °
Zn ×4 at 0.1037 0.8527 0.5515; neighbours 6 O at 1.95–2.15 Å
Cu ×4 at 0.7346 0.7917 0.3956; neighbours 4 O at 1.81–1.86 Å
Cu ×4 at 0.3625 0.9285 0.1223; neighbours 4 O at 1.82–1.84 Å
Bi ×4 at 0.0962 0.5594 0.3310; neighbours 5 O at 1.98–2.52 Å
Bi ×4 at 0.6488 0.9088 0.6359; neighbours 5 O at 2.06–2.82 Å
O ×4 at 0.0214 0.7591 0.9182; neighbours 1 Cu at 1.85 Å, 1 Bi at 2.02 Å, 1 Zn at 2.09 Å
O ×4 at 0.6438 0.9586 0.0997; neighbours 1 Cu at 1.84 Å, 1 Bi at 2.01 Å
O ×4 at 0.2042 0.4304 0.0008; neighbours 1 Cu at 1.86 Å, 2 Zn at 2.06–2.11 Å, 1 Bi at 2.18 Å
O ×4 at 0.0827 0.8717 0.1259; neighbours 1 Cu at 1.82 Å, 1 Bi at 2.05 Å, 1 Zn at 2.15 Å
O ×4 at 0.5317 0.1379 0.6432; neighbours 1 Cu at 1.81 Å, 1 Bi at 2.06 Å
O ×4 at 0.2997 0.1162 0.1840; neighbours 2 Cu at 1.84 Å, 2 Bi at 2.49–2.52 Å
O ×4 at 0.9150 0.4675 0.8114; neighbours 2 Bi at 1.98–2.82 Å, 1 Zn at 2.14 Å
O ×4 at 0.3943 0.7303 0.0713; neighbours 1 Cu at 1.82 Å, 1 Zn at 1.95 Å, 1 Bi at 2.11 Å
Volume 180.6 Å³ per formula unit, formation energy -10.29 eV per formula unit

ZnCuBiO5
Space group P2_1/c (No. 14), 32 atoms in the conventional cell
Cell: a = 5.367 Å, b = 10.099 Å, c = 7.806 Å, β = 106.83 °
Zn ×4 at 0.0960 0.1193 0.1779; neighbours 4 O at 1.91–2.05 Å
Cu ×4 at 0.6889 0.3800 0.9926; neighbours 4 O at 1.82–1.87 Å
Bi ×4 at 0.4730 0.8961 0.1558; neighbours 6 O at 2.06–2.16 Å
O ×4 at 0.1653 0.9353 0.2759; neighbours 1 Cu at 1.84 Å, 1 Zn at 2.00 Å, 1 Bi at 2.16 Å
O ×4 at 0.7055 0.9523 0.4038; neighbours 1 Cu at 1.84 Å, 1 Bi at 2.06 Å
O ×4 at 0.5583 0.8028 0.7008; neighbours 1 Cu at 1.87 Å, 1 Zn at 1.98 Å, 1 Bi at 2.07 Å
O ×4 at 0.2660 0.4492 0.4906; neighbours 1 Zn at 2.05 Å, 2 Bi at 2.12 Å
O ×4 at 0.2210 0.7103 0.4376; neighbours 1 Cu at 1.82 Å, 1 Zn at 1.91 Å, 1 Bi at 2.13 Å
Volume 101.2 Å³ per formula unit, formation energy -6.54 eV per formula unit

ZnCuBiO5
Space group P1 (No. 1), 64 atoms in the conventional cell
Cell: a = 5.156 Å, b = 9.861 Å, c = 14.929 Å, α = 91.99 °, β = 90.65 °, γ = 92.27 °
Zn: neighbours 4 to 6 O at 1.91–2.34 Å
Cu: neighbours 4 to 6 O at 1.78–2.44 Å
Bi: neighbours 5 to 8 O at 2.03–2.82 Å
O: neighbours 0 to 2 Cu at 1.78–2.44 Å, 0 to 2 Bi at 2.03–2.82 Å, 0 to 2 Zn at 1.91–2.34 Å, 0 to 1 O at 1.35–1.39 Å
Volume 94.7 Å³ per formula unit, formation energy -6.76 eV per formula unit